Relaxed crystal structure (computed, machine-learned potential, ±3 kJ/mol per atom)

Na2Li2CuBr2O2
Space group I4/mmm (No. 139), 18 atoms in the conventional cell
Cell: a = 3.963 Å, c = 20.887 Å
Na ×4; neighbours 4 O at 2.30 Å
Li ×4; neighbours 4 Br at 2.45 Å
Cu ×2; neighbours 4 O at 1.98 Å
Br ×4; neighbours 4 Li at 2.45 Å
O ×4; neighbours 2 Cu at 1.98 Å, 4 Na at 2.30 Å
Volume 164.0 Å³ per formula unit, formation energy -1149 kJ/mol

---

Relaxed crystal structures (±0.7 kcal/mol per atom)

LiSr2CuBrO2
Space group R3m (No. 160), 21 atoms in the conventional cell
Cell: a = 4.173 Å, c = 28.964 Å
Sr ×3 at 0.0000 0.0000 0.7684; neighbours 3 O at 2.42 Å, 3 Br at 3.84 Å
Sr ×3 at 0.3333 0.6667 0.9037; neighbours 3 O at 2.43 Å, 3 Br at 3.65 Å
Li ×3 at 0.6667 0.3333 0.6979; neighbours 1 O at 1.83 Å, 3 Br at 2.59 Å
Cu ×3 at 0.6667 0.3333 0.8295; neighbours 2 O at 1.86–1.98 Å
Br ×3 at 0.0000 0.0000 0.9984; neighbours 3 Li at 2.59 Å, 6 Sr at 3.65–3.84 Å
O ×3 at 0.6667 0.3333 0.8936; neighbours 1 Cu at 1.86 Å, 3 Sr at 2.43 Å
O ×3 at 0.6667 0.3333 0.7612; neighbours 1 Li at 1.83 Å, 1 Cu at 1.98 Å, 3 Sr at 2.42 Å
Volume 145.6 Å³ per formula unit, formation energy -303 kcal/mol

LiSr2CuBrO2
Space group Cm (No. 8), 14 atoms in the conventional cell
Cell: a = 7.255 Å, b = 4.162 Å, c = 9.961 Å, β = 104.63 °
Sr ×2 at 0.2763 0.5000 0.2724; neighbours 3 O at 2.43 Å, 3 Br at 3.62–3.72 Å
Sr ×2 at 0.7528 0.5000 0.6784; neighbours 3 O at 2.42 Å, 3 Br at 3.82–3.85 Å
Li ×2 at 0.6578 0.0000 0.8897; neighbours 1 O at 1.83 Å, 3 Br at 2.58 Å
Cu ×2 at 0.5213 0.0000 0.4949; neighbours 2 O at 1.86–1.97 Å
Br ×2 at 0.5232 0.5000 0.9875; neighbours 3 Li at 2.58 Å, 6 Sr at 3.62–3.85 Å
O ×2 at 0.5925 0.0000 0.6998; neighbours 1 Li at 1.83 Å, 1 Cu at 1.97 Å, 3 Sr at 2.42 Å
O ×2 at 0.4543 0.0000 0.3023; neighbours 1 Cu at 1.86 Å, 3 Sr at 2.43 Å
Volume 145.5 Å³ per formula unit, formation energy -303 kcal/mol

Sr2MgCuBr2O2
Space group I4mm (No. 107), 16 atoms in the conventional cell
Cell: a = 3.934 Å, c = 25.467 Å
Sr ×2 at 0.5000 0.5000 0.0696; neighbours 4 O at 2.54 Å, 4 Br at 3.20 Å
Sr ×2 at 0.0000 0.0000 0.4419; neighbours 4 O at 2.57 Å, 4 Br at 3.17 Å
Mg ×2 at 0.0000 0.0000 0.2547; neighbours 1 Br at 3.13 Å
Cu ×2 at 0.0000 0.0000 0.0062; neighbours 4 O at 1.97 Å
Br ×2 at 0.5000 0.5000 0.3822; neighbours 4 Sr at 3.17 Å
Br ×2 at 0.0000 0.0000 0.1319; neighbours 1 Mg at 3.13 Å, 4 Sr at 3.20 Å
O ×4 at 0.5000 0.0000 0.0067; neighbours 2 Cu at 1.97 Å, 4 Sr at 2.54–2.57 Å
Volume 197.1 Å³ per formula unit, formation energy -338 kcal/mol

Sr2MgCuBr2O2
Space group P1 (No. 1), 8 atoms in the conventional cell
Cell: a = 3.681 Å, b = 6.470 Å, c = 7.840 Å, α = 74.62 °, β = 76.62 °, γ = 89.35 °
Sr ×1 at 0.5142 0.3131 0.9869; neighbours 3 O at 2.42–2.52 Å, 4 Br at 3.27–3.42 Å
Sr ×1 at 0.3915 0.6786 0.2264; neighbours 3 O at 2.42–2.47 Å, 3 Br at 3.09–3.19 Å
Mg ×1 at 0.6507 0.0005 0.6824; neighbours 1 O at 1.92 Å, 3 Br at 2.64–2.88 Å
Cu ×1 at 0.0500 0.7829 0.8953; neighbours 3 O at 2.00–2.26 Å
Br ×1 at 0.8317 0.0087 0.3343; neighbours 1 Mg at 2.64 Å, 4 Sr at 3.09–3.42 Å
Br ×1 at 0.1862 0.3488 0.6225; neighbours 2 Mg at 2.82–2.88 Å, 3 Sr at 3.19–3.30 Å
O ×1 at 0.5298 0.9568 0.9422; neighbours 1 Mg at 1.92 Å, 2 Cu at 2.22–2.26 Å, 2 Sr at 2.42 Å
O ×1 at 0.9584 0.5107 0.0974; neighbours 1 Cu at 2.00 Å, 4 Sr at 2.47–2.52 Å
Volume 174.9 Å³ per formula unit, formation energy -350 kcal/mol